Crystal structure (calculated, machine-learned potential, ±5 kJ/mol per atom)

### YAg2In
Space group Fm-3m (No. 225), 16 atoms in the conventional cell
Cell: a = 6.878 Å
Y ×4 at 0.0000 0.5000 0.0000; neighbours 8 Ag at 2.98 Å, 6 In at 3.44 Å
In ×4 at 0.0000 0.5000 0.5000; neighbours 8 Ag at 2.98 Å, 6 Y at 3.44 Å
Ag ×8 at 0.7500 0.2500 0.2500; neighbours 4 In at 2.98 Å, 4 Y at 2.98 Å, 6 Ag at 3.44 Å
Volume 81.4 Å³ per formula unit, formation energy -164 kJ/mol